Relaxed crystal structure (calculated, ±0.7 kcal/mol per atom)

Li9Co5Mn2O16
Space group C2 (No. 5), 64 atoms in the conventional cell
Cell: a = 9.724 Å, b = 11.205 Å, c = 4.947 Å, β = 108.99 °
Li ×4 at 0.7409 0.1210 0.9883; neighbours 6 O at 1.96–2.18 Å
Li ×2 at 0.0000 0.5052 0.0000; neighbours 6 O at 2.07–2.12 Å
Li ×4 at 0.7475 0.8782 0.0005; neighbours 6 O at 1.96–2.10 Å
Li ×2 at 0.5000 0.7529 0.0000; neighbours 6 O at 2.07–2.10 Å
Li ×2 at 0.0000 0.9990 0.0000; neighbours 6 O at 2.08–2.10 Å
Li ×2 at 0.0000 0.7428 0.0000; neighbours 6 O at 2.03–2.13 Å
Li ×2 at 0.0000 0.6207 0.5000; neighbours 6 O at 1.98–2.06 Å
Mn ×4 at 0.2463 0.7487 0.4982; neighbours 6 O at 1.85–1.95 Å
Co ×4 at 0.7513 0.5006 0.4998; neighbours 6 O at 1.89–1.94 Å
Co ×2 at 0.0000 0.8744 0.5000; neighbours 6 O at 1.91 Å
Co ×2 at 0.5000 0.6251 0.5000; neighbours 6 O at 1.90–1.92 Å
Co ×2 at 0.5000 0.8773 0.5000; neighbours 6 O at 1.89–1.94 Å
O ×4 at 0.3803 0.7500 0.2801; neighbours 2 Co at 1.92–1.94 Å, 1 Mn at 1.94 Å, 3 Li at 2.08–2.18 Å
O ×4 at 0.6383 0.1272 0.2707; neighbours 1 Mn at 1.86 Å, 1 Co at 1.91 Å, 4 Li at 1.96–2.07 Å
O ×4 at 0.8824 0.0004 0.2835; neighbours 3 Co at 1.90–1.94 Å, 3 Li at 2.08–2.13 Å
O ×4 at 0.6298 0.8753 0.2815; neighbours 2 Co at 1.91 Å, 1 Mn at 1.95 Å, 3 Li at 2.07–2.12 Å
O ×4 at 0.8706 0.7567 0.2718; neighbours 1 Mn at 1.85 Å, 1 Co at 1.92 Å, 4 Li at 2.01–2.13 Å
O ×4 at 0.6303 0.6260 0.2799; neighbours 1 Mn at 1.92 Å, 2 Co at 1.92 Å, 3 Li at 2.10 Å
O ×4 at 0.8735 0.4934 0.2717; neighbours 2 Co at 1.89 Å, 4 Li at 1.96–2.10 Å
O ×4 at 0.6295 0.3741 0.2797; neighbours 1 Mn at 1.91 Å, 2 Co at 1.92–1.94 Å, 3 Li at 2.08–2.13 Å
Volume 254.8 Å³ per formula unit, formation energy -1410 kcal/mol